# Crystal structures (computed, ±0.07 eV per atom)

FeZnBi
Space group F-43m (No. 216), 12 atoms in the conventional cell
Cell: a = 6.436 Å
Zn ×4 at 0.5000 0.0000 0.0000; neighbours 4 Bi at 2.79 Å, 6 Fe at 3.22 Å
Fe ×4 at 0.0000 0.0000 0.0000; neighbours 4 Bi at 2.79 Å, 6 Zn at 3.22 Å
Bi ×4 at 0.7500 0.2500 0.2500; neighbours 4 Fe at 2.79 Å, 4 Zn at 2.79 Å
Volume 66.6 Å³ per formula unit, formation energy 2.01 eV per formula unit

---

UH10Se2O14
Space group P2_1/c (No. 14), 108 atoms in the conventional cell
Cell: a = 8.132 Å, b = 11.029 Å, c = 13.786 Å, β = 112.45 °
U ×4 at 0.5418 0.1978 0.1736; neighbours 7 O at 1.77–2.42 Å
H ×4 at 0.8331 0.9047 0.2744; neighbours 1 O at 0.99 Å
H ×4 at 0.0136 0.3574 0.6164; neighbours 1 O at 0.98 Å
H ×4 at 0.7839 0.9845 0.5087; neighbours 1 O at 0.98 Å
H ×4 at 0.6783 0.0576 0.4073; neighbours 1 O at 0.97 Å
H ×4 at 0.0023 0.3078 0.4634; neighbours 1 O at 1.01 Å
H ×4 at 0.8705 0.9676 0.3917; neighbours 1 O at 1.06 Å
H ×4 at 0.9667 0.8371 0.3791; neighbours 1 O at 1.00 Å
H ×4 at 0.9554 0.4004 0.3593; neighbours 1 O at 1.02 Å
H ×4 at 0.8312 0.2929 0.5506; neighbours 1 O at 0.98 Å
H ×4 at 0.1376 0.3180 0.3979; neighbours 1 O at 0.99 Å
Se ×4 at 0.5116 0.1241 0.9005; neighbours 4 O at 1.62 Å
Se ×4 at 0.7166 0.5207 0.1935; neighbours 4 O at 1.61–1.66 Å
O ×4 at 0.2963 0.1339 0.8480; neighbours 1 Se at 1.62 Å
O ×4 at 0.5945 0.1970 0.0121; neighbours 1 Se at 1.64 Å, 1 U at 2.42 Å
O ×4 at 0.4203 0.0168 0.0791; neighbours 1 Se at 1.64 Å, 1 U at 2.38 Å
O ×4 at 0.4633 0.0740 0.2920; neighbours 1 Se at 1.66 Å, 1 U at 2.39 Å
O ×4 at 0.6053 0.3154 0.3264; neighbours 1 Se at 1.63 Å, 1 U at 2.36 Å
O ×4 at 0.7587 0.6018 0.1087; neighbours 1 Se at 1.61 Å
O ×4 at 0.8804 0.5200 0.3094; neighbours 1 Se at 1.64 Å
O ×4 at 0.6754 0.3808 0.1512; neighbours 1 Se at 1.64 Å, 1 U at 2.37 Å
O ×4 at 0.7546 0.1310 0.2327; neighbours 1 U at 1.77 Å
O ×4 at 0.3244 0.2590 0.1132; neighbours 1 U at 1.78 Å
O ×4 at 0.7980 0.0336 0.4529; neighbours 2 H at 0.97 Å
O ×4 at 0.9589 0.2918 0.5659; neighbours 2 H at 0.98 Å
O ×4 at 0.9253 0.9177 0.3453; neighbours 3 H at 0.99–1.06 Å
O ×4 at 0.0141 0.3210 0.3941; neighbours 3 H at 0.99–1.02 Å
Volume 285.7 Å³ per formula unit, formation energy -36.04 eV per formula unit

---

Li2Cr4O13
Space group P-1 (No. 2), 57 atoms in the conventional cell
Cell: a = 7.553 Å, b = 8.240 Å, c = 11.742 Å, α = 81.37 °, β = 72.13 °, γ = 85.12 °
Li ×2 at 0.8515 0.1170 0.3832; neighbours 6 O at 1.91–2.46 Å
Li ×2 at 0.4239 0.0868 0.3826; neighbours 6 O at 1.95–2.44 Å
Li ×2 at 0.7232 0.5119 0.9924; neighbours 5 O at 1.93–2.46 Å
Cr ×2 at 0.9982 0.1585 0.0502; neighbours 5 O at 1.59–1.94 Å
Cr ×2 at 0.5993 0.1473 0.0543; neighbours 5 O at 1.59–2.04 Å
Cr ×2 at 0.8334 0.2117 0.6430; neighbours 5 O at 1.57–1.97 Å
Cr ×2 at 0.2357 0.2308 0.6347; neighbours 5 O at 1.56–2.01 Å
Cr ×2 at 0.1376 0.4424 0.3381; neighbours 5 O at 1.59–1.94 Å
Cr ×2 at 0.5265 0.4503 0.3522; neighbours 6 O at 1.58–2.56 Å
O ×2 at 0.8460 0.0173 0.0040; neighbours 3 Cr at 1.85–2.04 Å
O ×2 at 0.9582 0.1301 0.1927; neighbours 1 Cr at 1.59 Å, 1 Li at 2.12 Å
O ×1 at 0.5000 0.0000 0.0000; neighbours 2 Cr at 1.77 Å
O ×2 at 0.7421 0.0986 0.5748; neighbours 1 Cr at 1.63 Å, 2 Li at 1.97–2.13 Å
O ×2 at 0.5334 0.0971 0.1968; neighbours 1 Cr at 1.59 Å, 1 Li at 2.07 Å
O ×2 at 0.0611 0.1072 0.6050; neighbours 2 Cr at 1.81–1.88 Å, 1 Li at 1.91 Å
O ×2 at 0.3867 0.0857 0.5832; neighbours 1 Cr at 1.63 Å, 3 Li at 2.02–2.46 Å
O ×2 at 0.6503 0.2859 0.3740; neighbours 1 Cr at 1.61 Å, 2 Li at 1.99–2.44 Å
O ×2 at 0.7504 0.1642 0.7834; neighbours 1 Cr at 1.57 Å
O ×2 at 0.9883 0.3020 0.3910; neighbours 1 Cr at 1.60 Å, 1 Li at 1.94 Å
O ×2 at 0.3287 0.3142 0.3730; neighbours 2 Cr at 1.83–1.88 Å, 1 Li at 1.95 Å
O ×2 at 0.1937 0.2065 0.7750; neighbours 1 Cr at 1.56 Å
O ×2 at 0.1380 0.3059 0.9940; neighbours 1 Cr at 1.60 Å, 1 Li at 1.95 Å
O ×2 at 0.1922 0.4681 0.1947; neighbours 1 Cr at 1.59 Å, 1 Li at 2.08 Å
O ×2 at 0.7947 0.2846 0.0315; neighbours 2 Cr at 1.83–1.87 Å, 1 Li at 1.93 Å
O ×2 at 0.4794 0.3102 0.0227; neighbours 1 Cr at 1.62 Å, 1 Li at 2.06 Å
O ×2 at 0.7175 0.4118 0.6138; neighbours 3 Cr at 1.84–2.04 Å
O ×2 at 0.0180 0.3788 0.6163; neighbours 3 Cr at 1.84–2.01 Å
O ×2 at 0.3806 0.4048 0.5814; neighbours 3 Cr at 1.79–2.56 Å
O ×2 at 0.5958 0.5108 0.2121; neighbours 1 Cr at 1.58 Å, 1 Li at 2.46 Å
Volume 229.0 Å³ per formula unit, formation energy -31.73 eV per formula unit